## Mixtures of solids and their lowest-energy products at 0 K (calculated, machine-learned potential)

TmN + Ta: no products of lower energy found
LaBr3 + ThBr4: no products of lower energy found
CrI3 + SrI2: no products of lower energy found
As2Se3 + ReSe2: no products of lower energy found
9 IrF4 + 12 Co = 5 Ir + 12 CoF2 + 4 IrF3   −1010 ± 18 kcal/mol
TbBr3 + Ni: no products of lower energy found
HgO + 2 Tl = Hg + Tl2O   −17 ± 1.8 kcal/mol
Ce2S3 + Rh2S3: no products of lower energy found
IrTe2 + 4 Na = Ir + 2 Na2Te   −131 ± 6 kcal/mol
2 PdO + La2O3 = Pd2La2O5   −20 ± 3 kcal/mol

---

2 As2Se3 + 3 Pu ⟶ 4 As + 3 PuSe2   -13.78 ± 0.5 eV
MoCl4 + 2 Hg ⟶ Hg2Cl2 + MoCl2   -1.15 ± 0.14 eV
Tl2S + WS2: no products of lower energy found
PbI2 + Ca ⟶ Pb + CaI2   -3.76 ± 0.08 eV
4 Ag2O + 2 BaO ⟶ 2 Ag + BaO2 + Ag6BaO4   -1.23 ± 0.3 eV
PuF4 + AsF5: no products of lower energy found
2 Tl2Te + HfTe2 ⟶ HfTl4Te4   -0.13 ± 0.3 eV
3 AgCl + Sc ⟶ 3 Ag + ScCl3   -5.89 ± 0.14 eV
SrSe + Ga: no products of lower energy found
ZrF4 + PbF2 ⟶ PbZrF6   -0.29 ± 0.06 eV